Polymorphs of SrIrH4O2F6 (computed, from a machine-learned potential, ±2 kcal/mol)

a) P2_1/c, 171.1 Å³ per formula unit, energy above the lowest 101.9 kcal/mol
   Sr: 5 F at 2.41–2.66 Å, 3 O at 2.49–3.02 Å, 1 H at 2.82 Å
   H: 0 to 1 O at 0.96 Å, 0 to 1 H at 0.74 Å, 0 to 1 Sr at 2.82 Å
   Ir: 6 F at 1.89–1.96 Å
   O: 0 to 2 H at 0.96 Å, 1 to 2 Sr at 2.49–3.02 Å, 0 to 1 O at 1.21 Å
   F: 1 Ir at 1.89–1.96 Å, 0 to 1 Sr at 2.41–2.66 Å

b) P2_1/c, 160.8 Å³ per formula unit, energy above the lowest 0.0 kcal/mol
   Sr: 5 F at 2.44–2.50 Å, 3 O at 2.61–2.68 Å
   H: 1 O at 0.97 Å
   Ir: 6 F at 1.91–1.96 Å
   O: 2 H at 0.97 Å, 1 to 2 Sr at 2.61–2.68 Å
   F: 1 Ir at 1.91–1.96 Å, 0 to 1 Sr at 2.44–2.50 Å

Polymorphs of SrIrN2 (±0.6 kcal/mol)

A) P2_1/c, 61.0 Å³ per formula unit, energy above the lowest 0.0 kcal/mol; a = 6.065 Å, b = 8.156 Å, c = 5.208 Å, β = 108.7 °
   Sr (0.329, 0.903, 0.658): 7 N at 2.56–3.16 Å
   Ir (0.116, 0.355, 0.539): 4 N at 1.88–2.06 Å
   N (0.218, 0.903, 0.103): 2 Ir at 1.96–2.06 Å, 4 Sr at 2.58–3.07 Å
   N (0.281, 0.314, 0.935): 2 Ir at 1.88–2.01 Å, 3 Sr at 2.56–3.16 Å
B) P4/nmm, 58.8 Å³ per formula unit, energy above the lowest 15.1 kcal/mol; a = 3.887 Å, c = 7.783 Å; origin choice 2
   Sr (0.750, 0.750, 0.163): 9 N at 2.49–3.26 Å
   Ir (0.750, 0.750, 0.593): 5 N at 1.95–2.07 Å
   N (0.750, 0.250, 0.500): 4 Ir at 2.07 Å, 4 Sr at 3.26 Å
   N (0.750, 0.750, 0.843): 1 Ir at 1.95 Å, 5 Sr at 2.49–2.75 Å